# Relaxed crystal structure (computed, machine-learned potential, ±0.05 eV/atom)

### SrMg5
Space group R32 (No. 155), 18 atoms in the conventional cell
Cell: a = 5.848 Å, c = 16.716 Å
Sr ×3 at 0.0000 0.0000 0.5000; neighbours 12 Mg at 3.38–3.43 Å
Mg ×9 at 0.9844 0.6511 0.3333; neighbours 10 Mg at 3.22–3.46 Å, 2 Sr at 3.43 Å
Mg ×6 at 0.6667 0.3333 0.5025; neighbours 3 Sr at 3.38 Å, 9 Mg at 3.38–3.39 Å
Volume 165.0 Å³ per formula unit, formation energy 0.068 eV/atom
Same arrangement of atoms: Mg5Cd, Mg5Pb, Mg5Sc, Mg5Te